## Relaxed crystal structures (computed, machine-learned potential, ±0.05 eV/atom)

### GdIn
Space group Pm-3m (No. 221), 2 atoms in the conventional cell
Cell: a = 3.755 Å
Gd ×1 at 0.0000 0.0000 0.0000; neighbours 8 In at 3.25 Å, 6 Gd at 3.75 Å
In ×1 at 0.5000 0.5000 0.5000; neighbours 8 Gd at 3.25 Å
Volume 52.9 Å³ per formula unit, formation energy -0.585 eV/atom
Same arrangement of atoms: TmIn, LiMg, SmCu, CeAg

---

### Li3MnO4
Space group Cmmm (No. 65), 16 atoms in the conventional cell
Cell: a = 5.819 Å, b = 7.913 Å, c = 2.800 Å
Li ×4 at 0.7500 0.2500 0.5000; neighbours 6 O at 1.98–2.03 Å
Li ×2 at 0.0000 0.5000 0.0000; neighbours 6 O at 2.12–2.15 Å
Mn ×2 at 0.0000 0.0000 0.0000; neighbours 6 O at 1.80–1.92 Å, 2 Mn at 2.80 Å
O ×4 at 0.7256 0.5000 0.5000; neighbours 2 Mn at 1.92 Å, 4 Li at 1.98–2.12 Å
O ×4 at 0.0000 0.7720 0.0000; neighbours 1 Mn at 1.80 Å, 5 Li at 2.03–2.15 Å
Volume 64.5 Å³ per formula unit, formation energy -1.931 eV/atom